## Crystal structure (calculated, ±0.7 kcal/mol per atom)

Rb2MgNd2W4O16
Space group P1 (No. 1), 25 atoms in the conventional cell
Cell: a = 7.384 Å, b = 7.425 Å, c = 8.252 Å, α = 63.58 °, β = 86.84 °, γ = 61.45 °
Rb ×1 at 0.1951 0.2550 0.7835; neighbours 12 O at 2.78–3.69 Å
Rb ×1 at 0.7902 0.7593 0.1953; neighbours 12 O at 2.81–3.64 Å
Nd ×1 at 0.7306 0.2982 0.1618; neighbours 7 O at 2.21–2.52 Å
Nd ×1 at 0.2623 0.7094 0.8371; neighbours 7 O at 2.31–2.54 Å
Mg ×1 at 0.9252 0.9479 0.5300; neighbours 4 O at 1.89–1.98 Å
W ×1 at 0.3087 0.1986 0.3178; neighbours 6 O at 1.78–2.19 Å
W ×1 at 0.3103 0.7012 0.3152; neighbours 6 O at 1.80–2.23 Å
W ×1 at 0.6683 0.7846 0.6805; neighbours 6 O at 1.79–2.19 Å
W ×1 at 0.6800 0.2890 0.6831; neighbours 6 O at 1.79–2.16 Å
O ×1 at 0.3951 0.5431 0.6213; neighbours 2 W at 1.93–2.23 Å, 1 Nd at 2.50 Å, 1 Rb at 2.97 Å
O ×1 at 0.7526 0.2143 0.9172; neighbours 1 W at 1.79 Å, 1 Nd at 2.34 Å, 2 Rb at 3.01–3.50 Å
O ×1 at 0.9481 0.1146 0.6469; neighbours 1 W at 1.87 Å, 1 Mg at 1.94 Å, 1 Nd at 2.54 Å, 1 Rb at 2.96 Å
O ×1 at 0.6093 0.6480 0.9215; neighbours 1 W at 1.93 Å, 2 Nd at 2.21–2.46 Å, 2 Rb at 3.26–3.69 Å
O ×1 at 0.2497 0.4539 0.3670; neighbours 2 W at 1.95 Å, 2 Rb at 3.00–3.17 Å
O ×1 at 0.6094 0.0735 0.7291; neighbours 2 W at 1.79–2.19 Å, 2 Rb at 2.80–3.41 Å
O ×1 at 0.3969 0.3455 0.0950; neighbours 1 W at 1.94 Å, 2 Nd at 2.32–2.38 Å, 2 Rb at 3.49–3.61 Å
O ×1 at 0.6052 0.4565 0.3855; neighbours 2 W at 1.95–2.16 Å, 1 Nd at 2.52 Å, 1 Rb at 2.99 Å
O ×1 at 0.9648 0.6927 0.7634; neighbours 1 Mg at 1.92 Å, 1 W at 2.01 Å, 1 Nd at 2.38 Å, 1 Rb at 2.78 Å
O ×1 at 0.2532 0.8031 0.0709; neighbours 1 W at 1.80 Å, 1 Nd at 2.31 Å, 2 Rb at 2.95–3.64 Å
O ×1 at 0.6455 0.0322 0.4232; neighbours 1 Mg at 1.98 Å, 2 W at 2.05–2.19 Å, 1 Nd at 2.49 Å, 1 Rb at 3.14 Å
O ×1 at 0.0400 0.8945 0.3348; neighbours 1 W at 1.87 Å, 1 Mg at 1.89 Å, 1 Nd at 2.50 Å, 1 Rb at 2.96 Å
O ×1 at 0.7547 0.5568 0.6202; neighbours 2 W at 1.79–2.15 Å, 2 Rb at 2.87–3.20 Å
O ×1 at 0.3877 0.9207 0.2848; neighbours 2 W at 1.89–2.00 Å, 2 Rb at 2.82–3.67 Å
O ×1 at 0.0386 0.3021 0.2500; neighbours 1 W at 1.78 Å, 1 Nd at 2.44 Å, 1 Rb at 2.81 Å
O ×1 at 0.3620 0.9696 0.5900; neighbours 2 W at 1.97–2.04 Å, 1 Nd at 2.47 Å, 1 Rb at 2.98 Å
Volume 348.8 Å³ per formula unit, formation energy -1458 kcal/mol